# Relaxed crystal structures (calculated, ±0.03 eV/atom)

### PtN2Br3
Space group P1 (No. 1), 6 atoms in the conventional cell
Cell: a = 3.868 Å, b = 6.474 Å, c = 6.483 Å, α = 113.73 °, β = 92.38 °, γ = 103.91 °
Pt ×1; neighbours 1 N at 2.03 Å, 5 Br at 2.39–2.76 Å
Br ×1; neighbours 2 Pt at 2.47–2.76 Å
Br ×1; neighbours 2 Pt at 2.47–2.75 Å
Br ×1; neighbours 1 Pt at 2.39 Å
N ×1; neighbours 1 N at 1.10 Å
N ×1; neighbours 1 N at 1.10 Å, 1 Pt at 2.03 Å
Volume 142.5 Å³ per formula unit, formation energy -0.022 eV/atom

---

### PtN2Br3
Space group P1 (No. 1), 24 atoms in the conventional cell
Cell: a = 8.227 Å, b = 8.756 Å, c = 9.056 Å, α = 78.53 °, β = 87.06 °, γ = 75.11 °
Pt ×1; neighbours 2 N at 1.69–1.80 Å, 1 Br at 2.39 Å
Pt ×1; neighbours 2 N at 1.69–1.82 Å, 1 Br at 2.39 Å
Pt ×1; neighbours 2 N at 1.95–2.06 Å, 4 Br at 2.46–2.49 Å
Pt ×1; neighbours 2 N at 1.70–1.80 Å, 1 Br at 2.39 Å
Br ×1; neighbours 1 Pt at 2.47 Å
Br ×1; neighbours 1 Pt at 2.46 Å
Br ×1; neighbours 1 N at 1.78 Å
Br ×1; neighbours 1 Pt at 2.39 Å
Br ×1; neighbours 1 N at 1.79 Å
Br ×1; neighbours 1 Pt at 2.39 Å
Br ×1; neighbours 1 N at 1.75 Å
Br ×1; neighbours 1 N at 1.75 Å
Br ×1; neighbours 1 Pt at 2.49 Å
Br ×1; neighbours 1 Pt at 2.47 Å
Br ×1; neighbours 1 N at 1.78 Å
Br ×1; neighbours 1 Pt at 2.39 Å
N ×1; neighbours 1 Br at 1.78 Å, 1 Pt at 1.95 Å
N ×1; neighbours 1 Pt at 1.70 Å
N ×1; neighbours 1 Br at 1.75 Å, 1 Pt at 2.06 Å
N ×1; neighbours 1 Br at 1.78 Å, 1 Pt at 1.80 Å
N ×1; neighbours 1 Pt at 1.69 Å
N ×1; neighbours 1 Br at 1.75 Å, 1 Pt at 1.82 Å
N ×1; neighbours 1 Br at 1.79 Å, 1 Pt at 1.80 Å
N ×1; neighbours 1 Pt at 1.69 Å
Volume 154.4 Å³ per formula unit, formation energy 1.068 eV/atom

---

### PtN2Br3
Space group P1 (No. 1), 24 atoms in the conventional cell
Cell: a = 8.009 Å, b = 8.999 Å, c = 10.506 Å, α = 114.89 °, β = 96.25 °, γ = 106.94 °
Pt ×1; neighbours 2 N at 1.89–2.03 Å, 3 Br at 2.42–2.53 Å
Pt ×1; neighbours 2 N at 1.69–1.81 Å, 1 Br at 2.40 Å
Pt ×1; neighbours 3 N at 1.78–2.12 Å, 1 Br at 2.40 Å
Pt ×1; neighbours 2 N at 2.10 Å, 4 Br at 2.40–2.52 Å
Br ×1; neighbours 1 N at 2.14 Å, 1 Br at 2.56 Å
Br ×1; neighbours 1 Pt at 2.40 Å
Br ×1; neighbours 1 Pt at 2.40 Å
Br ×1; neighbours 1 Pt at 2.53 Å, 1 Br at 2.56 Å
Br ×1; neighbours 2 Pt at 2.48–2.52 Å
Br ×1; neighbours 1 Pt at 2.42 Å
Br ×1; neighbours 1 Pt at 2.40 Å
Br ×1; neighbours 1 N at 1.77 Å
Br ×1; neighbours 1 N at 1.94 Å
Br ×1; neighbours 1 N at 1.79 Å
Br ×1; neighbours 1 Pt at 2.46 Å
Br ×1; neighbours 1 Pt at 2.45 Å
N ×1; neighbours 2 Pt at 1.78–1.89 Å
N ×1; neighbours 1 N at 1.10 Å, 1 Pt at 2.11 Å
N ×1; neighbours 1 N at 1.31 Å, 1 Br at 1.94 Å, 1 Pt at 2.12 Å
N ×1; neighbours 1 N at 1.31 Å, 2 Pt at 2.09–2.10 Å, 1 Br at 2.14 Å
N ×1; neighbours 1 Br at 1.79 Å, 1 Pt at 2.03 Å
N ×1; neighbours 1 Pt at 1.69 Å
N ×1; neighbours 1 N at 1.10 Å
N ×1; neighbours 1 Br at 1.77 Å, 1 Pt at 1.81 Å
Volume 158.3 Å³ per formula unit, formation energy 0.692 eV/atom